Relaxed crystal structure (computed, from a machine-learned potential, ±0.7 kcal/mol per atom)

Li5Mn2Fe5O12
Space group C2 (No. 5), 48 atoms in the conventional cell
Cell: a = 5.156 Å, b = 8.789 Å, c = 9.696 Å, β = 99.36 °
Li ×4; neighbours 6 O at 2.08–2.17 Å
Li ×4; neighbours 6 O at 2.01–2.25 Å
Li ×2; neighbours 6 O at 2.11–2.14 Å
Mn ×2; neighbours 6 O at 1.93–2.23 Å
Mn ×2; neighbours 6 O at 2.11–2.19 Å
Fe ×2; neighbours 6 O at 2.01–2.06 Å
Fe ×4; neighbours 6 O at 1.97–2.08 Å
Fe ×2; neighbours 6 O at 2.07 Å
Fe ×2; neighbours 6 O at 2.00–2.06 Å
O ×4; neighbours 1 Mn at 1.94 Å, 2 Fe at 2.04 Å, 3 Li at 2.11–2.17 Å
O ×4; neighbours 3 Fe at 2.04–2.07 Å, 2 Li at 2.11–2.16 Å, 1 Mn at 2.19 Å
O ×4; neighbours 1 Mn at 1.93 Å, 2 Fe at 2.05 Å, 3 Li at 2.09–2.20 Å
O ×4; neighbours 3 Fe at 2.01–2.08 Å, 2 Li at 2.10–2.25 Å, 1 Mn at 2.11 Å
O ×4; neighbours 2 Fe at 1.97–2.00 Å, 3 Li at 2.01–2.11 Å, 1 Mn at 2.23 Å
O ×4; neighbours 3 Fe at 2.04–2.08 Å, 2 Li at 2.05–2.14 Å, 1 Mn at 2.12 Å
Volume 216.8 Å³ per formula unit, formation energy -1084 kcal/mol